Relaxed crystal structure (calculated, ±0.05 eV/atom)

YbHoPd2
Space group Fm-3m (No. 225), 16 atoms in the conventional cell
Cell: a = 6.892 Å
Yb ×4 at 0.0000 0.0000 0.0000; neighbours 8 Pd at 2.98 Å, 6 Ho at 3.45 Å
Ho ×4 at 0.0000 0.0000 0.5000; neighbours 8 Pd at 2.98 Å, 6 Yb at 3.45 Å
Pd ×8 at 0.7500 0.2500 0.7500; neighbours 4 Ho at 2.98 Å, 4 Yb at 2.98 Å, 6 Pd at 3.45 Å
Volume 81.8 Å³ per formula unit, formation energy -0.846 eV/atom
Same arrangement of atoms: KNa2As, ZrRu2Ga, MnRu2Ga, V2FeOs